## Relaxed crystal structures (computed, machine-learned potential, ±0.03 eV per atom)

### Li2Mn5Fe2O12
Space group P2_1 (No. 4), 42 atoms in the conventional cell
Cell: a = 5.022 Å, b = 8.938 Å, c = 9.734 Å, β = 103.22 °
Li ×2 at 0.4982 0.9148 0.7665; neighbours 6 O at 2.01–2.39 Å
Li ×2 at 0.2603 0.5645 0.9802; neighbours 6 O at 1.94–2.36 Å
Mn ×2 at 0.7563 0.9324 0.5053; neighbours 6 O at 1.88–2.21 Å
Mn ×2 at 0.2431 0.9150 0.9991; neighbours 6 O at 1.89–1.94 Å, 1 Mn at 2.81 Å
Mn ×2 at 0.9966 0.7397 0.7574; neighbours 6 O at 1.88–2.25 Å
Mn ×2 at 0.7454 0.5920 0.4941; neighbours 6 O at 1.91–2.17 Å
Mn ×2 at 0.4950 0.7528 0.2407; neighbours 6 O at 1.87–2.38 Å, 1 Mn at 2.81 Å
Fe ×2 at 0.7674 0.7286 0.0125; neighbours 6 O at 1.92–2.24 Å
Fe ×2 at 0.2382 0.7631 0.4900; neighbours 6 O at 1.96–2.15 Å
O ×2 at 0.8849 0.8818 0.8817; neighbours 2 Mn at 1.92 Å, 2 Li at 2.03–2.34 Å, 1 Fe at 2.05 Å
O ×2 at 0.1179 0.9096 0.6130; neighbours 3 Mn at 1.89–2.25 Å, 1 Fe at 1.96 Å, 1 Li at 2.14 Å
O ×2 at 0.8457 0.7508 0.3798; neighbours 3 Mn at 1.94–2.14 Å, 1 Fe at 2.02 Å
O ×2 at 0.1510 0.7634 0.1171; neighbours 2 Mn at 1.87–1.90 Å, 1 Fe at 1.99 Å, 1 Li at 2.36 Å
O ×2 at 0.3903 0.9321 0.4016; neighbours 3 Mn at 1.88–2.38 Å, 1 Fe at 1.98 Å
O ×2 at 0.5995 0.8878 0.1138; neighbours 2 Mn at 1.88 Å, 1 Fe at 2.02 Å, 1 Li at 2.03 Å
O ×2 at 0.8712 0.5730 0.8985; neighbours 2 Mn at 1.89–2.21 Å, 1 Fe at 1.92 Å, 1 Li at 1.94 Å
O ×2 at 0.3441 0.7606 0.8798; neighbours 2 Mn at 1.88–1.94 Å, 2 Li at 2.03–2.10 Å, 1 Fe at 2.24 Å
O ×2 at 0.1105 0.6008 0.6053; neighbours 3 Mn at 1.91–2.11 Å, 1 Fe at 2.03 Å
O ×2 at 0.6457 0.7745 0.6210; neighbours 3 Mn at 1.96–2.17 Å, 1 Li at 2.15 Å, 1 Fe at 2.15 Å
O ×2 at 0.3889 0.6123 0.3750; neighbours 3 Mn at 1.91–2.21 Å, 1 Fe at 2.01 Å, 1 Li at 2.39 Å
O ×2 at 0.6252 0.5676 0.1094; neighbours 2 Mn at 1.93–2.28 Å, 1 Fe at 1.94 Å, 2 Li at 1.97–2.01 Å
Volume 212.7 Å³ per formula unit, formation energy −40.13 eV per formula unit

### Li3Mn2Fe2O8
Space group P-1 (No. 2), 15 atoms in the conventional cell
Cell: a = 5.760 Å, b = 5.767 Å, c = 5.820 Å, α = 119.10 °, β = 118.74 °, γ = 90.39 °
Li ×1 at 0.0000 0.5000 0.0000; neighbours 6 O at 2.14–2.30 Å
Li ×1 at 0.0000 0.0000 0.5000; neighbours 6 O at 2.06–2.15 Å
Li ×1 at 0.5000 0.5000 0.0000; neighbours 6 O at 2.07–2.21 Å
Mn ×1 at 0.5000 0.5000 0.5000; neighbours 6 O at 1.92–2.19 Å
Mn ×1 at 0.5000 0.0000 0.0000; neighbours 6 O at 1.92 Å
Fe ×1 at 0.5000 0.0000 0.5000; neighbours 6 O at 1.97–2.01 Å
Fe ×1 at 0.0000 0.0000 0.0000; neighbours 6 O at 2.00–2.03 Å
O ×2 at 0.7466 0.7765 0.0154; neighbours 2 Mn at 1.92–2.19 Å, 1 Fe at 2.00 Å, 3 Li at 2.06–2.17 Å
O ×2 at 0.2724 0.7793 0.0257; neighbours 1 Mn at 1.93 Å, 2 Fe at 2.01 Å, 2 Li at 2.08–2.14 Å
O ×2 at 0.2886 0.7644 0.5435; neighbours 2 Mn at 1.93–1.95 Å, 1 Fe at 2.00 Å, 2 Li at 2.15–2.30 Å
O ×2 at 0.2636 0.2445 0.4788; neighbours 1 Mn at 1.92 Å, 2 Fe at 1.97–2.03 Å, 2 Li at 2.15–2.21 Å
Volume 140.6 Å³ per formula unit, formation energy −29.29 eV per formula unit